## Relaxed crystal structures (calculated, machine-learned potential, ±0.05 eV per atom)

Nd2Zr2O7
Space group Pmma (No. 51), 22 atoms in the conventional cell
Cell: a = 7.491 Å, b = 3.627 Å, c = 10.805 Å
Nd ×2 at 0.0000 0.0000 0.5000; neighbours 6 O at 2.33 Å
Nd ×2 at 0.2500 0.5000 0.2238; neighbours 6 O at 2.24–2.36 Å
Zr ×2 at 0.7500 0.5000 0.2398; neighbours 8 O at 2.14–2.51 Å
Zr ×2 at 0.5000 0.0000 0.0000; neighbours 8 O at 2.17–2.37 Å
O ×4 at 0.9682 0.5000 0.6344; neighbours 3 Nd at 2.24–2.34 Å, 1 Zr at 2.51 Å
O ×2 at 0.2500 0.0000 0.8662; neighbours 4 Zr at 2.14–2.37 Å
O ×4 at 0.0227 0.5000 0.8854; neighbours 3 Zr at 2.17–2.20 Å, 1 Nd at 2.36 Å
O ×2 at 0.2500 0.0000 0.1008; neighbours 2 Zr at 2.17 Å, 2 Nd at 2.25 Å
O ×2 at 0.7500 0.0000 0.3710; neighbours 2 Zr at 2.30 Å, 2 Nd at 2.33 Å
Volume 146.8 Å³ per formula unit, formation energy −39.56 eV per formula unit

---

YCu2In
Space group Fm-3m (No. 225), 16 atoms in the conventional cell
Cell: a = 6.565 Å
Y ×4 at 0.0000 0.0000 0.0000; neighbours 8 Cu at 2.84 Å, 6 In at 3.28 Å, 12 Y at 4.64 Å
In ×4 at 0.5000 0.0000 0.0000; neighbours 8 Cu at 2.84 Å, 6 Y at 3.28 Å
Cu ×8 at 0.2500 0.2500 0.2500; neighbours 4 In at 2.84 Å, 4 Y at 2.84 Å, 6 Cu at 3.28 Å
Volume 70.7 Å³ per formula unit, formation energy −1.64 eV per formula unit
Same arrangement of atoms: ErRh2Sb, PrAg2In, PmPd2Cd, LiHoAu2

---

Ba2Cr5S10
Space group P-1 (No. 2), 34 atoms in the conventional cell
Cell: a = 5.829 Å, b = 6.727 Å, c = 17.134 Å, α = 95.41 °, β = 92.36 °, γ = 90.12 °
Ba ×2 at 0.3609 0.3150 0.7668; neighbours 11 S at 3.12–3.57 Å
Ba ×2 at 0.7603 0.2628 0.5522; neighbours 12 S at 3.15–3.82 Å
Cr ×2 at 0.7217 0.8300 0.8290; neighbours 6 S at 2.32–2.49 Å
Cr ×2 at 0.7677 0.3763 0.0018; neighbours 6 S at 2.33–2.41 Å
Cr ×2 at 0.0822 0.7898 0.6664; neighbours 6 S at 2.33–2.45 Å
Cr ×2 at 0.5795 0.7892 0.6640; neighbours 6 S at 2.33–2.45 Å
Cr ×2 at 0.2443 0.1233 0.9916; neighbours 6 S at 2.34–2.43 Å
S ×2 at 0.3222 0.5341 0.6099; neighbours 2 Cr at 2.37 Å, 4 Ba at 3.18–3.80 Å
S ×2 at 0.3484 0.8163 0.7769; neighbours 3 Cr at 2.32–2.40 Å, 2 Ba at 3.36 Å
S ×2 at 0.0699 0.3571 0.9163; neighbours 3 Cr at 2.33 Å, 1 Ba at 3.12 Å
S ×2 at 0.3232 0.0186 0.6101; neighbours 2 Cr at 2.37 Å, 4 Ba at 3.19–3.81 Å
S ×2 at 0.0581 0.8527 0.9176; neighbours 4 Cr at 2.35–2.43 Å
S ×2 at 0.5773 0.6083 0.9247; neighbours 4 Cr at 2.39–2.49 Å, 1 Ba at 3.39 Å
S ×2 at 0.5864 0.1047 0.9208; neighbours 4 Cr at 2.37–2.46 Å, 1 Ba at 3.34 Å
S ×2 at 0.8358 0.5725 0.7338; neighbours 3 Cr at 2.38–2.45 Å, 3 Ba at 3.36–3.59 Å
S ×2 at 0.8376 0.0396 0.7335; neighbours 3 Cr at 2.38–2.45 Å, 3 Ba at 3.38–3.59 Å
S ×2 at 0.8216 0.7642 0.5589; neighbours 2 Cr at 2.33 Å, 4 Ba at 3.15–3.82 Å
Volume 334.1 Å³ per formula unit, formation energy −21.47 eV per formula unit

---

HfZrRu2
Space group P4/mmm (No. 123), 4 atoms in the conventional cell
Cell: a = 4.569 Å, c = 3.230 Å
Hf ×1 at 0.5000 0.5000 0.5000; neighbours 8 Ru at 2.80 Å, 2 Hf at 3.23 Å, 4 Zr at 3.23 Å
Zr ×1 at 0.0000 0.0000 0.5000; neighbours 8 Ru at 2.80 Å, 2 Zr at 3.23 Å, 4 Hf at 3.23 Å
Ru ×2 at 0.5000 0.0000 0.0000; neighbours 4 Hf at 2.80 Å, 4 Zr at 2.80 Å, 6 Ru at 3.23 Å
Volume 67.4 Å³ per formula unit, formation energy −3.08 eV per formula unit
Same arrangement of atoms: HfNbRu2, MgHfCu2, Mg2PdCu, Mg2RhCd